# Relaxed crystal structures (computed, from a machine-learned potential, ±0.05 eV per atom)

Cr4P9O32
Space group P2_1 (No. 4), 90 atoms in the conventional cell
Cell: a = 6.123 Å, b = 13.853 Å, c = 13.784 Å, β = 92.15 °
Cr ×2 at 0.8774 0.8790 0.5654; neighbours 6 O at 1.83–1.93 Å
Cr ×2 at 0.5876 0.8178 0.8658; neighbours 6 O at 1.75–1.92 Å
Cr ×2 at 0.3582 0.6918 0.3770; neighbours 6 O at 1.84–1.95 Å
Cr ×2 at 0.0988 0.6157 0.0610; neighbours 6 O at 1.82–1.93 Å
P ×2 at 0.3783 0.8867 0.5090; neighbours 4 O at 1.50–1.58 Å
P ×2 at 0.3122 0.4474 0.9479; neighbours 4 O at 1.46–1.61 Å
P ×2 at 0.1954 0.2008 0.3033; neighbours 4 O at 1.46–1.58 Å
P ×2 at 0.1290 0.2456 0.6273; neighbours 4 O at 1.50–1.57 Å
P ×2 at 0.3723 0.5508 0.5465; neighbours 4 O at 1.49–1.57 Å
P ×2 at 0.0987 0.7905 0.1999; neighbours 4 O at 1.49–1.57 Å
P ×2 at 0.0804 0.7530 0.8649; neighbours 4 O at 1.50–1.59 Å
P ×2 at 0.7485 0.0012 0.7493; neighbours 4 O at 1.52–1.57 Å
P ×2 at 0.5784 0.6160 0.9956; neighbours 4 O at 1.50–1.60 Å
O ×2 at 0.4290 0.3664 0.4227; neighbours 1 P at 1.51 Å, 1 Cr at 1.90 Å
O ×2 at 0.1004 0.3232 0.1129; neighbours 1 P at 1.51 Å, 1 Cr at 1.92 Å
O ×2 at 0.8935 0.7720 0.2627; neighbours 2 P at 1.57 Å
O ×2 at 0.1140 0.2530 0.3938; neighbours 1 P at 1.54 Å, 1 Cr at 1.83 Å
O ×2 at 0.6405 0.7696 0.7499; neighbours 1 P at 1.58 Å, 1 Cr at 1.77 Å
O ×2 at 0.6929 0.0421 0.3456; neighbours 1 P at 1.56 Å
O ×2 at 0.1809 0.5000 0.4950; neighbours 1 P at 1.52 Å, 1 Cr at 1.90 Å
O ×2 at 0.4123 0.4453 0.1898; neighbours 1 P at 1.53 Å, 1 Cr at 1.92 Å
O ×2 at 0.6240 0.0686 0.6780; neighbours 1 P at 1.54 Å, 1 Cr at 1.87 Å
O ×2 at 0.1028 0.5681 0.1842; neighbours 1 P at 1.57 Å, 1 Cr at 1.82 Å
O ×2 at 0.5919 0.6905 0.9163; neighbours 1 P at 1.51 Å, 1 Cr at 1.90 Å
O ×2 at 0.2463 0.4038 0.8547; neighbours 1 P at 1.46 Å
O ×2 at 0.2844 0.8114 0.8460; neighbours 1 P at 1.52 Å, 1 Cr at 1.87 Å
O ×2 at 0.6985 0.2506 0.7483; neighbours 1 P at 1.51 Å, 1 Cr at 1.93 Å
O ×2 at 0.6618 0.6898 0.3750; neighbours 1 P at 1.50 Å, 1 Cr at 1.86 Å
O ×2 at 0.8853 0.1705 0.0651; neighbours 1 P at 1.50 Å, 1 Cr at 1.90 Å
O ×2 at 0.1378 0.9023 0.1956; neighbours 1 P at 1.57 Å
O ×2 at 0.5091 0.5203 0.9377; neighbours 2 P at 1.58 Å
O ×2 at 0.3573 0.8214 0.4220; neighbours 1 P at 1.50 Å, 1 Cr at 1.90 Å
O ×2 at 0.9490 0.2470 0.8978; neighbours 1 P at 1.49 Å, 1 Cr at 1.93 Å
O ×2 at 0.4062 0.6353 0.0699; neighbours 1 P at 1.52 Å, 1 Cr at 1.90 Å
O ×2 at 0.8742 0.8362 0.4317; neighbours 1 P at 1.50 Å, 1 Cr at 1.93 Å
O ×2 at 0.1043 0.4341 0.3065; neighbours 1 P at 1.52 Å, 1 Cr at 1.92 Å
O ×2 at 0.7053 0.6062 0.6811; neighbours 1 P at 1.46 Å
O ×2 at 0.4038 0.6518 0.5120; neighbours 1 P at 1.49 Å, 1 Cr at 1.95 Å
O ×2 at 0.5888 0.4928 0.5309; neighbours 2 P at 1.57 Å
O ×2 at 0.9353 0.1787 0.6017; neighbours 1 P at 1.54 Å, 1 Cr at 1.84 Å
O ×2 at 0.5714 0.8690 0.9813; neighbours 1 P at 1.61 Å, 1 Cr at 1.75 Å
O ×2 at 0.2053 0.0968 0.9532; neighbours 1 P at 1.50 Å, 1 Cr at 1.88 Å
O ×2 at 0.8249 0.3935 0.4320; neighbours 1 P at 1.51 Å, 1 Cr at 1.83 Å
O ×2 at 0.9842 0.1995 0.2340; neighbours 2 P at 1.58 Å
O ×2 at 0.1361 0.4938 0.0060; neighbours 1 P at 1.51 Å, 1 Cr at 1.87 Å
Volume 584.1 Å³ per formula unit, formation energy -93.36 eV per formula unit

---

Ca3CuRhO6
Space group C2/c (No. 15), 44 atoms in the conventional cell
Cell: a = 8.879 Å, b = 9.218 Å, c = 6.442 Å, β = 91.10 °
Ca ×8 at 0.3106 0.9244 0.6231; neighbours 8 O at 2.34–2.65 Å
Ca ×4 at 0.5000 0.6037 0.7500; neighbours 8 O at 2.34–2.66 Å
Cu ×4 at 0.5000 0.8094 0.2500; neighbours 4 O at 1.96–1.99 Å
Rh ×4 at 0.2500 0.7500 0.0000; neighbours 6 O at 1.96–2.01 Å
O ×8 at 0.1405 0.9295 0.9328; neighbours 1 Rh at 1.96 Å, 4 Ca at 2.34–2.53 Å
O ×8 at 0.7174 0.1832 0.7051; neighbours 1 Cu at 1.96 Å, 1 Rh at 2.01 Å, 4 Ca at 2.34–2.64 Å
O ×8 at 0.4450 0.1516 0.4551; neighbours 1 Rh at 1.98 Å, 1 Cu at 1.99 Å, 4 Ca at 2.34–2.66 Å
Volume 131.8 Å³ per formula unit, formation energy -23.99 eV per formula unit

---

Hf2MnRe
Space group P4/mmm (No. 123), 4 atoms in the conventional cell
Cell: a = 4.571 Å, c = 3.247 Å
Hf ×2 at 0.5000 0.0000 0.0000; neighbours 4 Mn at 2.80 Å, 4 Re at 2.80 Å, 6 Hf at 3.23 Å
Mn ×1 at 0.5000 0.5000 0.5000; neighbours 8 Hf at 2.80 Å, 4 Re at 3.23 Å, 2 Mn at 3.25 Å
Re ×1 at 0.0000 0.0000 0.5000; neighbours 8 Hf at 2.80 Å, 4 Mn at 3.23 Å, 2 Re at 3.25 Å
Volume 67.9 Å³ per formula unit, formation energy -0.84 eV per formula unit
Same arrangement of atoms: Zr2TcTl, Ti2CrCo, ScMnAu2, Zr2CoIr

---

Ru2ReN10Cl10
Space group P-1 (No. 2), 23 atoms in the conventional cell
Cell: a = 7.867 Å, b = 8.214 Å, c = 8.947 Å, α = 104.70 °, β = 104.40 °, γ = 104.77 °
Re ×1 at 0.5000 0.5000 0.5000; neighbours 6 Cl at 2.35–2.36 Å
Ru ×2 at 0.2405 0.6843 0.2744; neighbours 3 N at 1.67–2.01 Å, 4 Cl at 2.57–3.08 Å
N ×2 at 0.7737 0.0572 0.2715; neighbours 1 N at 1.10 Å
N ×2 at 0.7774 0.9227 0.2646; neighbours 1 N at 1.10 Å
N ×2 at 0.1291 0.8034 0.3671; neighbours 1 Ru at 1.67 Å
N ×2 at 0.3539 0.8061 0.1821; neighbours 1 Ru at 1.68 Å
N ×2 at 0.0188 0.5098 0.0812; neighbours 1 N at 1.37 Å, 1 Cl at 1.70 Å, 1 Ru at 2.01 Å
Cl ×2 at 0.1782 0.4472 0.4354; neighbours 1 Re at 2.35 Å, 1 Ru at 2.72 Å
Cl ×2 at 0.4489 0.4517 0.2197; neighbours 1 Re at 2.35 Å, 1 Ru at 2.85 Å
Cl ×2 at 0.4673 0.1978 0.4685; neighbours 1 Re at 2.36 Å, 1 Ru at 2.57 Å
Cl ×2 at 0.8911 0.0263 0.9395; neighbours 1 Cl at 2.00 Å
Cl ×2 at 0.8193 0.4728 0.1293; neighbours 1 N at 1.70 Å, 1 Ru at 3.08 Å
Volume 509.5 Å³ per formula unit, formation energy 8.23 eV per formula unit